Mixtures of solids and their lowest-energy products at 0 K (calculated)

Tb2O3 + 2 H2O → TbH3O3 + TbHO2
Formation energies (eV): Tb2O3 -19.27; H2O -3.35; TbH3O3 -15.06; TbHO2 -11.53.
ΔE = 1×(-15.06) + 1×(-11.53) − 1×(-19.27) − 2×(-3.35) = -0.62 ± 0.4 eV

PrF3 + DyF3: no products of lower energy found

3 Tl2O + 2 Bi → 6 Tl + Bi2O3
Formation energies (eV): Tl2O -1.684; Bi 0.000; Tl 0.000; Bi2O3 -5.924.
ΔE = 6×(0.000) + 1×(-5.924) − 3×(-1.684) − 2×(0.000) ≈ -0.87 ± 0.2 eV


TiF4 + Xe: no products of lower energy found
NbI5 + CoI2: no products of lower energy found
3 PdSe2 + 4 Er = 3 Pd + 2 Er2Se3   -1802 ± 50 kJ/mol
RuF4 + CoF3 = CoF2 + RuF5   -8 ± 6 kJ/mol
HfBr4 + Fe: no products of lower energy found
BeCl2 + Ru: no products of lower energy found